# Crystal structures of Ba2PrWO6 (computed, ±1.5 kcal/mol)

A) Fm-3m, 155.0 Å³ per formula unit, energy above the lowest 0.3 kcal/mol
   Ba: 12 O at 3.02 Å
   Pr: 6 O at 2.30 Å
   W: 6 O at 1.96 Å
   O: 1 W at 1.96 Å, 1 Pr at 2.30 Å, 4 Ba at 3.02 Å

B) Pn-3, 154.8 Å³ per formula unit, energy above the lowest 0.0 kcal/mol
   Ba: 12 O at 3.02 Å
   Ba: 12 O at 2.86–3.18 Å
   Pr: 6 O at 2.31 Å
   W: 6 O at 1.96 Å
   O: 1 W at 1.96 Å, 1 Pr at 2.31 Å, 4 Ba at 2.86–3.18 Å

* * *

# Crystal structures of KBaPrWO6 (±6 kJ/mol)

1) Pnnn, 151.7 Å³ per formula unit, relative energy 0.0 kJ/mol; a = 8.453 Å, b = 8.464 Å, c = 8.484 Å
   K: 12 O at 2.86–3.13 Å
   Ba: 12 O at 2.88–3.15 Å
   Pr: 6 O at 2.32 Å
   W: 6 O at 1.92 Å
   O: 1 W at 1.92 Å, 1 Pr at 2.32 Å, 2 Ba at 2.88–3.15 Å, 2 K at 2.86–3.13 Å
2) F-43m, 152.1 Å³ per formula unit, relative energy 4.5 kJ/mol; a = 8.473 Å
   K: 12 O at 3.00 Å
   Ba: 12 O at 3.00 Å
   Pr: 6 O at 2.32 Å
   W: 6 O at 1.92 Å
   O: 1 W at 1.92 Å, 1 Pr at 2.32 Å, 2 Ba at 3.00 Å, 2 K at 3.00 Å

* * *

# Crystal structures of KCaPrWO6 (±1.5 kcal/mol)

A) P1, 140.3 Å³ per formula unit, energy above the lowest 0.0 kcal/mol; a = 8.231 Å, b = 8.258 Å, c = 8.259 Å, α = 89.9 °, β = 89.7 °, γ = 90.0 °
   K: 10 to 11 O at 2.56–3.53 Å
   Ca: 7 to 8 O at 2.29–3.06 Å
   Pr: 6 O at 2.24–2.48 Å
   W: 6 O at 1.86–2.05 Å
   O: 1 W at 1.86–2.05 Å, 1 Pr at 2.24–2.48 Å, 0 to 2 Ca at 2.29–3.06 Å, 1 to 2 K at 2.56–3.53 Å
B) F-43m, 136.6 Å³ per formula unit, energy above the lowest 29.5 kcal/mol; a = 8.176 Å
   K: 12 O at 2.89 Å
   Ca: 6 O at 2.19 Å
   Pr: 12 O at 2.89 Å
   W: 6 O at 1.90 Å
   O: 1 W at 1.90 Å, 1 Ca at 2.19 Å, 2 Pr at 2.89 Å, 2 K at 2.89 Å
C) F-43m, 148.0 Å³ per formula unit, energy above the lowest 27.8 kcal/mol; a = 8.396 Å
   K: 12 O at 2.97 Å
   Ca: 12 O at 2.97 Å
   Pr: 6 O at 2.29 Å
   W: 6 O at 1.91 Å
   O: 1 W at 1.91 Å, 1 Pr at 2.29 Å, 2 K at 2.97 Å, 2 Ca at 2.97 Å

* * *

# Crystal structures of Na2PrWO6

a) P1, 129.3 Å³ per formula unit, energy above the lowest 0.0 kcal/mol; a = 8.008 Å, b = 8.025 Å, c = 8.047 Å, α = 89.9 °, β = 90.0 °, γ = 90.0 °
   Na: 6 to 9 O at 2.32–3.05 Å
   Pr: 6 O at 2.06–2.35 Å
   W: 6 O at 1.83–2.08 Å
   O: 1 W at 1.83–2.08 Å, 1 Pr at 2.06–2.35 Å, 2 to 4 Na at 2.32–3.05 Å

b) Fm-3m, 137.4 Å³ per formula unit, energy above the lowest 11.7 kcal/mol; a = 8.192 Å
   Na: 12 O at 2.90 Å
   Pr: 6 O at 2.19 Å
   W: 6 O at 1.91 Å
   O: 1 W at 1.91 Å, 1 Pr at 2.19 Å, 4 Na at 2.90 Å

* * *

# Crystal structures of Pr2WH5P3O9 (±3 kcal/mol)

1) P2_1/c, 228.0 Å³ per formula unit, relative energy 0.0 kcal/mol; a = 9.180 Å, b = 8.026 Å, c = 13.555 Å, β = 114.1 °
   Pr: 7 to 8 O at 2.24–2.71 Å, 0 to 2 H at 2.22–2.39 Å
   P: 3 O at 1.52–1.62 Å, 0 to 1 W at 2.41 Å, 0 to 1 H at 1.37–1.38 Å
   H: 0 to 1 W at 1.68–1.75 Å, 0 to 1 Pr at 2.22–2.39 Å, 0 to 1 P at 1.37–1.38 Å
   W: 3 H at 1.68–1.75 Å, 3 O at 2.13–2.31 Å, 1 P at 2.41 Å
   O: 1 P at 1.52–1.62 Å, 0 to 1 W at 2.13–2.31 Å, 1 to 2 Pr at 2.24–2.71 Å

2) P2_1/c, 252.2 Å³ per formula unit, relative energy 75.1 kcal/mol; a = 9.754 Å, b = 8.668 Å, c = 13.112 Å, β = 114.5 °
   Pr: 7 to 8 O at 2.28–2.66 Å, 0 to 1 H at 2.11 Å
   P: 1 H at 1.38–1.40 Å, 3 O at 1.50–1.57 Å
   H: 0 to 1 W at 1.70–2.37 Å, 0 to 1 P at 1.38–1.40 Å, 0 to 1 Pr at 2.11 Å
   W: 3 H at 1.70–2.37 Å, 2 O at 2.26 Å
   O: 1 P at 1.50–1.57 Å, 0 to 1 W at 2.26 Å, 1 to 2 Pr at 2.28–2.66 Å

* * *

# Crystal structures of NaSrPrWO6 (±1.5 kcal/mol)

1) Pnnn, 139.2 Å³ per formula unit, relative energy 0.0 kcal/mol; a = 8.152 Å, b = 8.253 Å, c = 8.276 Å
   Na: 4 O at 2.35–2.47 Å
   Sr: 8 to 12 O at 2.57–3.18 Å
   Pr: 6 O at 2.30–2.35 Å
   W: 6 O at 1.91–1.94 Å
   O: 1 W at 1.91–1.94 Å, 1 Pr at 2.30–2.35 Å, 0 to 1 Na at 2.35–2.47 Å, 1 to 2 Sr at 2.57–3.18 Å
2) F-43m, 127.3 Å³ per formula unit, relative energy 24.3 kcal/mol; a = 7.986 Å
   Na: 6 O at 2.10 Å
   Sr: 12 O at 2.83 Å
   Pr: 12 O at 2.83 Å
   W: 6 O at 1.89 Å
   O: 1 W at 1.89 Å, 1 Na at 2.10 Å, 2 Pr at 2.83 Å, 2 Sr at 2.83 Å
3) F-43m, 147.8 Å³ per formula unit, relative energy 18.7 kcal/mol; a = 8.393 Å
   Na: 12 O at 2.97 Å
   Sr: 12 O at 2.97 Å
   Pr: 6 O at 2.29 Å
   W: 6 O at 1.91 Å
   O: 1 W at 1.91 Å, 1 Pr at 2.29 Å, 2 Na at 2.97 Å, 2 Sr at 2.97 Å

* * *

# Crystal structures of KSrPrWO6 (±7 meV/atom)

A) F-43m, 149.4 Å³ per formula unit, relative energy 44 meV/atom
   K: 12 O at 2.98 Å
   Sr: 12 O at 2.98 Å
   Pr: 6 O at 2.30 Å
   W: 6 O at 1.91 Å
   O: 1 W at 1.91 Å, 1 Pr at 2.30 Å, 2 K at 2.98 Å, 2 Sr at 2.98 Å
B) P4_2nm, 145.9 Å³ per formula unit, relative energy 0 meV/atom
   K: 12 O at 2.70–3.24 Å
   Sr: 8 O at 2.47–2.80 Å
   Pr: 6 O at 2.26–2.42 Å
   W: 6 O at 1.88–1.96 Å
   O: 1 W at 1.88–1.96 Å, 1 Pr at 2.26–2.42 Å, 1 to 2 Sr at 2.47–2.80 Å, 2 K at 2.70–3.24 Å

* * *

# Crystal structures of PrYSi2O7 (±1.7 kcal/mol)

A) P2_1/c, 171.7 Å³ per formula unit, relative energy 37.7 kcal/mol
   Pr: 6 O at 2.21–2.80 Å
   Y: 8 O at 2.27–2.87 Å
   Si: 4 O at 1.59–1.71 Å
   O: 1 to 2 Si at 1.59–1.71 Å, 0 to 2 Y at 2.27–2.87 Å, 0 to 1 Pr at 2.21–2.80 Å
B) P2_1/c, 145.1 Å³ per formula unit, relative energy 0.0 kcal/mol
   Pr: 8 O at 2.34–2.89 Å
   Y: 8 O at 2.19–2.62 Å
   Si: 4 O at 1.60–1.66 Å
   O: 1 to 2 Si at 1.60–1.66 Å, 0 to 2 Y at 2.19–2.62 Å, 0 to 2 Pr at 2.34–2.89 Å
C) P2_1/c, 153.8 Å³ per formula unit, relative energy 125.8 kcal/mol
   Pr: 7 O at 2.23–2.69 Å
   Y: 8 O at 2.26–3.16 Å
   Si: 3 to 4 O at 1.60–1.64 Å, 0 to 1 Si at 2.30 Å
   O: 0 to 2 Si at 1.60–1.64 Å, 0 to 2 Y at 2.26–3.16 Å, 0 to 2 Pr at 2.23–2.69 Å
D) P-1, 151.6 Å³ per formula unit, relative energy 121.1 kcal/mol
   Pr: 8 to 9 O at 2.25–3.13 Å
   Y: 7 O at 2.22–2.54 Å
   Si: 3 to 4 O at 1.58–1.65 Å, 0 to 1 Si at 2.45–2.48 Å
   O: 0 to 2 Si at 1.58–1.65 Å, 0 to 2 Y at 2.22–2.54 Å, 1 to 2 Pr at 2.25–3.13 Å
E) P2_1/c, 151.2 Å³ per formula unit, relative energy 46.2 kcal/mol
   Pr: 7 O at 2.30–2.64 Å
   Y: 8 O at 2.26–3.19 Å, 1 Si at 2.85 Å
   Si: 4 O at 1.61–1.71 Å, 0 to 1 Si at 2.46 Å, 0 to 1 Y at 2.85 Å
   O: 1 to 2 Si at 1.61–1.71 Å, 0 to 2 Y at 2.26–3.19 Å, 1 Pr at 2.30–2.64 Å

* * *

# Relaxed crystal structure (±5 kJ/mol per atom)

### PrYCo4
Space group F-43m (No. 216), 24 atoms in the conventional cell
Cell: a = 7.245 Å
Pr ×4 at 0.0000 0.0000 0.0000; neighbours 12 Co at 3.00 Å, 4 Y at 3.14 Å
Y ×4 at 0.7500 0.2500 0.7500; neighbours 12 Co at 3.00 Å, 4 Pr at 3.14 Å
Co ×16 at 0.6247 0.1247 0.1247; neighbours 6 Co at 2.56 Å, 3 Y at 3.00 Å, 3 Pr at 3.00 Å
Volume 95.1 Å³ per formula unit, formation energy -79 kJ/mol
Same arrangement of atoms: CaDyAl4, HfZrW4, CePt4In, TbCu4Ag

* * *

# Crystal structures of PrY3 (±0.6 kcal/mol)

a) P6_3/mmc, 133.3 Å³ per formula unit, energy above the lowest 0.0 kcal/mol
   Pr: 12 Y at 3.57–3.66 Å
   Y: 8 Y at 3.56–3.67 Å, 4 Pr at 3.57–3.66 Å

b) I4/mmm, 131.6 Å³ per formula unit, energy above the lowest 2.1 kcal/mol
   Pr: 12 Y at 3.59–3.61 Å
   Y: 4 Pr at 3.59 Å, 8 Y at 3.59–3.61 Å
   Y: 8 Y at 3.59 Å, 4 Pr at 3.61 Å